Crystal structures (computed, from a machine-learned potential, ±0.7 kcal/mol per atom)

LiV2Si2O8
Space group P222_1 (No. 17), 26 atoms in the conventional cell
Cell: a = 5.626 Å, b = 5.715 Å, c = 7.827 Å
Li ×2 at 0.0000 0.3284 0.7500; neighbours 6 O at 1.86–2.40 Å
V ×2 at 0.7822 0.0000 0.0000; neighbours 6 O at 1.83–2.05 Å
V ×2 at 0.5000 0.2828 0.7500; neighbours 6 O at 1.93–2.12 Å
Si ×4 at 0.7396 0.2359 0.3767; neighbours 4 O at 1.59–1.68 Å
O ×4 at 0.7394 0.0035 0.2458; neighbours 1 Si at 1.68 Å, 2 V at 1.94–2.12 Å, 1 Li at 2.40 Å
O ×4 at 0.5039 0.2221 0.5033; neighbours 1 Si at 1.66 Å, 2 V at 1.96–2.05 Å
O ×4 at 0.9858 0.2238 0.4909; neighbours 1 Si at 1.65 Å, 1 V at 1.83 Å, 1 Li at 2.12 Å
O ×4 at 0.7373 0.4768 0.2743; neighbours 1 Si at 1.59 Å, 1 Li at 1.86 Å, 1 V at 1.93 Å
Volume 125.8 Å³ per formula unit, formation energy -820 kcal/mol

LiVSi6O14
Space group P1 (No. 1), 88 atoms in the conventional cell
Cell: a = 7.321 Å, b = 12.185 Å, c = 12.437 Å, α = 99.88 °, β = 102.86 °, γ = 102.89 °
Li: neighbours 4 to 5 O at 1.94–2.45 Å
V: neighbours 5 to 6 O at 1.90–2.43 Å
Si: neighbours 4 O at 1.57–1.67 Å
O: neighbours 1 to 2 Si at 1.57–1.67 Å, 0 to 1 Li at 1.94–2.45 Å, 0 to 2 V at 1.90–2.43 Å
Volume 256.4 Å³ per formula unit, formation energy -1527 kcal/mol

Li2VSi6O15
Space group Cmce (No. 64), 192 atoms in the conventional cell
Cell: a = 14.094 Å, b = 16.642 Å, c = 9.844 Å
Li ×8 at 0.7500 0.7692 0.7500; neighbours 2 O at 1.94 Å
Li ×8 at 0.7419 0.0000 0.5000; neighbours 4 O at 1.93–2.00 Å
V ×8 at 0.7500 0.9072 0.2500; neighbours 6 O at 1.87–1.94 Å
Si ×16 at 0.8920 0.6282 0.0098; neighbours 4 O at 1.60–1.63 Å
Si ×16 at 0.8917 0.6866 0.5461; neighbours 4 O at 1.60–1.62 Å
Si ×16 at 0.6129 0.9327 0.6950; neighbours 4 O at 1.59–1.63 Å
O ×16 at 0.8222 0.6806 0.6744; neighbours 1 Si at 1.60 Å, 1 V at 1.93 Å, 1 Li at 1.94 Å
O ×8 at 0.0000 0.5552 0.3053; neighbours 2 Si at 1.60 Å
O ×8 at 0.0000 0.5980 0.9943; neighbours 2 Si at 1.61 Å
O ×16 at 0.6439 0.8687 0.5786; neighbours 2 Si at 1.61 Å
O ×16 at 0.6449 0.8891 0.8360; neighbours 2 Si at 1.63 Å
O ×16 at 0.8855 0.7233 0.9847; neighbours 2 Si at 1.60–1.62 Å
O ×8 at 0.0000 0.6661 0.5861; neighbours 2 Si at 1.61 Å
O ×16 at 0.6763 0.9188 0.0927; neighbours 1 Si at 1.60 Å, 1 V at 1.87 Å, 1 Li at 2.00 Å
O ×16 at 0.6687 0.9866 0.3359; neighbours 1 Si at 1.59 Å, 1 Li at 1.93 Å, 1 V at 1.94 Å
Volume 288.6 Å³ per formula unit, formation energy -1653 kcal/mol

LiVSiO4
Space group Pna2_1 (No. 33), 28 atoms in the conventional cell
Cell: a = 10.215 Å, b = 4.972 Å, c = 6.665 Å
Li ×4 at 0.1562 0.1783 0.7873; neighbours 4 O at 1.96–2.01 Å
V ×4 at 0.1594 0.1758 0.2826; neighbours 4 O at 1.89–1.91 Å
Si ×4 at 0.0914 0.6743 0.5380; neighbours 4 O at 1.62 Å
O ×4 at 0.0624 0.2468 0.0466; neighbours 1 Si at 1.62 Å, 1 V at 1.89 Å, 1 Li at 2.00 Å
O ×4 at 0.1148 0.3511 0.5279; neighbours 1 Si at 1.63 Å, 1 V at 1.91 Å, 1 Li at 1.98 Å
O ×4 at 0.1602 0.8031 0.3394; neighbours 1 Si at 1.63 Å, 1 V at 1.89 Å, 1 Li at 2.01 Å
O ×4 at 0.1655 0.7908 0.7364; neighbours 1 Si at 1.63 Å, 1 V at 1.90 Å, 1 Li at 1.96 Å
Volume 84.6 Å³ per formula unit, formation energy -437 kcal/mol